# Relaxed crystal structure (calculated, ±0.03 eV per atom)

### HfO2
Space group P2_12_12 (No. 18), 12 atoms in the conventional cell
Cell: a = 5.080 Å, b = 5.176 Å, c = 4.910 Å
Hf ×4 at 0.7772 0.2814 0.7285; neighbours 7 O at 2.00–2.25 Å
O ×2 at 0.0000 0.5000 0.4250; neighbours 4 Hf at 2.16–2.19 Å
O ×2 at 0.0000 0.0000 0.5107; neighbours 4 Hf at 2.13–2.15 Å
O ×4 at 0.8128 0.6646 0.8936; neighbours 3 Hf at 2.00–2.25 Å
Volume 32.3 Å³ per formula unit, formation energy -11.40 eV per formula unit